Polymorphs of MgCu2V2O8 (computed, machine-learned potential, ±7 meV/atom)

a) P2_1/c, 153.2 Å³ per formula unit, energy above the lowest 0 meV/atom
   Mg: 6 O at 2.04–2.20 Å
   V: 4 O at 1.65–1.78 Å
   Cu: 4 to 5 O at 1.91–2.20 Å
   O: 1 V at 1.65–1.78 Å, 1 to 2 Cu at 1.91–2.20 Å, 0 to 2 Mg at 2.04–2.20 Å
b) Imm2, 142.8 Å³ per formula unit, energy above the lowest 100 meV/atom
   Mg: 6 O at 1.93–2.30 Å
   V: 4 O at 1.64–1.82 Å
   Cu: 5 O at 2.00–2.12 Å
   O: 1 V at 1.64–1.82 Å, 0 to 2 Cu at 2.00–2.12 Å, 0 to 1 Mg at 1.93–2.30 Å
c) C2/m, 144.6 Å³ per formula unit, energy above the lowest 7 meV/atom
   Mg: 6 O at 2.08–2.10 Å
   V: 4 O at 1.66–1.86 Å
   Cu: 4 O at 1.95–1.98 Å
   O: 1 V at 1.66–1.86 Å, 0 to 2 Cu at 1.95–1.98 Å, 0 to 1 Mg at 2.08–2.10 Å